Polymorphs of Ba2CuS2Cl2 (calculated, ±5 kJ/mol)

1) I4/mmm, 177.5 Å³ per formula unit, energy above the lowest 0.0 kJ/mol; a = 4.606 Å, c = 16.738 Å
   Ba (0.000, 0.000, 0.627): 4 S at 3.14 Å, 5 Cl at 3.15–3.40 Å
   Cu (0.000, 0.000, 0.000): 4 S at 2.30 Å
   S (0.500, 0.000, 0.000): 2 Cu at 2.30 Å, 4 Ba at 3.14 Å
   Cl (0.500, 0.500, 0.685): 5 Ba at 3.15–3.40 Å

2) I4/mmm, 174.6 Å³ per formula unit, energy above the lowest 130.6 kJ/mol; a = 4.783 Å, c = 15.262 Å
   Ba (0.000, 0.000, 0.355): 5 S at 3.03–3.39 Å, 4 Cl at 3.26 Å
   Cu (0.000, 0.000, 0.000): 2 S at 2.39 Å, 4 Cl at 2.39 Å
   S (0.000, 0.000, 0.156): 1 Cu at 2.39 Å, 5 Ba at 3.03–3.39 Å
   Cl (0.500, 0.000, 0.500): 2 Cu at 2.39 Å, 4 Ba at 3.26 Å

---

Crystal structures (±0.03 eV/atom)

### Ba2MnSi2ClO7
Space group P4bm (No. 100), 26 atoms in the conventional cell
Cell: a = 8.484 Å, c = 5.364 Å
Ba ×4 at 0.1696 0.6696 0.1794; neighbours 8 O at 2.70–2.98 Å, 2 Cl at 3.25 Å
Mn ×2 at 0.5000 0.5000 0.8006; neighbours 4 O at 1.89 Å, 2 Cl at 2.53–2.83 Å
Si ×4 at 0.3703 0.8703 0.7026; neighbours 4 O at 1.59–1.66 Å
Cl ×2 at 0.0000 0.0000 0.3284; neighbours 2 Mn at 2.53–2.83 Å, 4 Ba at 3.25 Å
O ×2 at 0.5000 0.0000 0.8129; neighbours 2 Si at 1.66 Å, 2 Ba at 2.83 Å
O ×4 at 0.8706 0.6294 0.4065; neighbours 1 Si at 1.59 Å, 3 Ba at 2.70–2.83 Å
O ×8 at 0.2072 0.9211 0.8395; neighbours 1 Si at 1.62 Å, 1 Mn at 1.89 Å, 2 Ba at 2.82–2.98 Å
Volume 193.0 Å³ per formula unit, formation energy -3.081 eV/atom

### BaN3Cl
Space group P2_1/m (No. 11), 10 atoms in the conventional cell
Cell: a = 5.559 Å, b = 4.467 Å, c = 7.744 Å, β = 101.75 °
Ba ×2 at 0.3177 0.7500 0.7369; neighbours 8 N at 2.93–3.67 Å, 4 Cl at 3.10–3.14 Å
N ×2 at 0.6376 0.2500 0.8790; neighbours 1 N at 1.18 Å, 3 Ba at 2.93 Å
N ×2 at 0.9460 0.7500 0.1418; neighbours 1 N at 1.17 Å, 2 Ba at 2.93 Å
N ×2 at 0.8468 0.2500 0.8673; neighbours 2 N at 1.17–1.18 Å, 3 Ba at 3.37–3.67 Å
Cl ×2 at 0.7640 0.7500 0.5543; neighbours 4 Ba at 3.10–3.14 Å
Volume 94.2 Å³ per formula unit, formation energy -0.966 eV/atom

### Ba3Si3N5ClO
Space group Cc (No. 9), 52 atoms in the conventional cell
Cell: a = 9.389 Å, b = 16.633 Å, c = 5.470 Å, β = 92.06 °
Ba ×4 at 0.2094 0.5753 0.7657; neighbours 6 N at 2.84–3.13 Å, 1 O at 2.89 Å, 2 Cl at 3.11–3.39 Å
Ba ×4 at 0.0310 0.8122 0.7597; neighbours 5 N at 2.79–3.01 Å, 2 O at 2.80–3.16 Å, 2 Cl at 2.95–3.93 Å
Ba ×4 at 0.7620 0.5996 0.7484; neighbours 6 N at 2.73–3.23 Å, 2 Cl at 3.07–3.70 Å, 1 O at 3.31 Å
Si ×4 at 0.1749 0.7011 0.2512; neighbours 3 N at 1.70 Å, 1 O at 1.73 Å
Si ×4 at 0.9647 0.5616 0.2556; neighbours 4 N at 1.72–1.74 Å
Si ×4 at 0.8627 0.7356 0.2657; neighbours 3 N at 1.70 Å, 1 O at 1.73 Å
N ×4 at 0.1358 0.6016 0.2643; neighbours 2 Si at 1.70–1.74 Å, 3 Ba at 2.84–3.02 Å
N ×4 at 0.0355 0.7665 0.2662; neighbours 2 Si at 1.70 Å, 3 Ba at 2.81–3.08 Å
N ×4 at 0.8317 0.6347 0.2407; neighbours 2 Si at 1.71–1.74 Å, 3 Ba at 2.81–2.96 Å
N ×4 at 0.7760 0.7765 0.5062; neighbours 2 Si at 1.71 Å, 4 Ba at 2.79–3.23 Å
N ×4 at 0.9454 0.5021 0.5087; neighbours 2 Si at 1.72 Å, 4 Ba at 2.73–3.13 Å
Cl ×4 at 0.4876 0.5322 0.5046; neighbours 6 Ba at 2.95–3.93 Å
O ×4 at 0.7819 0.7794 0.0089; neighbours 2 Si at 1.73 Å, 4 Ba at 2.80–3.31 Å
Volume 213.4 Å³ per formula unit, formation energy -1.762 eV/atom

### Ba3TaN3Cl2
Space group P6_3cm (No. 185), 54 atoms in the conventional cell
Cell: a = 14.989 Å, c = 6.345 Å
Ba ×6 at 0.8024 0.0000 0.0063; neighbours 2 N at 2.67 Å, 6 Cl at 3.18–3.37 Å
Ba ×12 at 0.6886 0.5301 0.9367; neighbours 4 N at 2.63–3.18 Å, 3 Cl at 3.19–3.24 Å
Ta ×6 at 0.5784 0.0000 0.9689; neighbours 4 N at 1.90–2.01 Å
N ×6 at 0.5141 0.0000 0.6904; neighbours 2 Ta at 1.97–2.01 Å, 4 Ba at 2.98–3.18 Å
N ×12 at 0.7125 0.5974 0.5124; neighbours 1 Ta at 1.90 Å, 3 Ba at 2.63–2.83 Å
Cl ×2 at 0.0000 0.0000 0.7546; neighbours 6 Ba at 3.36 Å
Cl ×4 at 0.6667 0.3333 0.6952; neighbours 6 Ba at 3.19–3.24 Å
Cl ×6 at 0.7714 0.0000 0.5019; neighbours 6 Ba at 3.18–3.23 Å
Volume 205.8 Å³ per formula unit, formation energy -1.795 eV/atom

### BaNiCl3
Space group P2_1/m (No. 11), 10 atoms in the conventional cell
Cell: a = 6.288 Å, b = 5.148 Å, c = 7.962 Å, β = 113.12 °
Ba ×2 at 0.6808 0.2500 0.3231; neighbours 10 Cl at 3.11–3.54 Å
Ni ×2 at 0.0000 0.5000 0.0000; neighbours 4 Cl at 2.36 Å
Cl ×2 at 0.9206 0.7500 0.2164; neighbours 2 Ni at 2.36 Å, 3 Ba at 3.26–3.54 Å
Cl ×2 at 0.6598 0.2500 0.9222; neighbours 2 Ni at 2.36 Å, 3 Ba at 3.14–3.43 Å
Cl ×2 at 0.2661 0.2500 0.4422; neighbours 4 Ba at 3.11–3.42 Å
Volume 118.5 Å³ per formula unit, formation energy -1.950 eV/atom

### BaClO3
Space group C2/m (No. 12), 20 atoms in the conventional cell
Cell: a = 7.553 Å, b = 5.875 Å, c = 9.491 Å, β = 102.90 °
Ba ×4 at 0.7474 0.0000 0.2235; neighbours 8 O at 2.72–3.59 Å, 4 Cl at 3.12–3.20 Å
Cl ×4 at 0.3163 0.0000 0.1129; neighbours 4 Ba at 3.12–3.20 Å
O ×8 at 0.0776 0.1892 0.3608; neighbours 1 O at 1.34 Å, 2 Ba at 2.72–2.77 Å
O ×4 at 0.6657 0.5000 0.4170; neighbours 2 O at 1.34 Å, 4 Ba at 3.28–3.59 Å
Volume 102.6 Å³ per formula unit, formation energy -1.430 eV/atom

### Ba3Cl2O2
Space group Pnma (No. 62), 28 atoms in the conventional cell
Cell: a = 13.078 Å, b = 6.244 Å, c = 10.421 Å
Ba ×4 at 0.5727 0.7500 0.5710; neighbours 4 O at 2.54 Å, 3 Cl at 3.38–3.76 Å
Ba ×4 at 0.2913 0.7500 0.6388; neighbours 2 O at 2.36 Å, 4 Cl at 3.18–3.84 Å
Ba ×4 at 0.9672 0.2500 0.7051; neighbours 2 O at 2.43 Å, 5 Cl at 3.25–3.46 Å
Cl ×4 at 0.0496 0.7500 0.6057; neighbours 5 Ba at 3.18–3.46 Å
Cl ×4 at 0.7112 0.2500 0.6716; neighbours 7 Ba at 3.23–3.84 Å
O ×8 at 0.4256 0.0019 0.6233; neighbours 4 Ba at 2.36–2.55 Å
Volume 212.7 Å³ per formula unit, formation energy -2.836 eV/atom

### BaCl2O11
Space group P6_3/mmc (No. 194), 28 atoms in the conventional cell
Cell: a = 6.611 Å, c = 12.034 Å
Ba ×2 at 0.0000 0.0000 0.0000; neighbours 12 O at 2.72–3.12 Å, 6 Cl at 3.87 Å
Cl ×4 at 0.3333 0.6667 0.0529; neighbours 4 O at 1.42–1.44 Å, 3 Ba at 3.87 Å
O ×4 at 0.3333 0.6667 0.9346; neighbours 1 Cl at 1.42 Å
O ×12 at 0.5693 0.7847 0.0949; neighbours 1 Cl at 1.44 Å, 1 Ba at 2.72 Å
O ×6 at 0.9271 0.8541 0.2500; neighbours 2 O at 1.45 Å, 2 Ba at 3.12 Å
Volume 227.8 Å³ per formula unit, formation energy -0.385 eV/atom

---

Reaction energies between solids at 0 K

3 BaCl2 + La2Te3 = 3 BaTe + 2 LaCl3
Formation energies (kJ/mol): BaCl2 -865.1; La2Te3 -882.2; BaTe -405.5; LaCl3 -1075.6.
ΔE = 3×(-405.5) + 2×(-1075.6) − 3×(-865.1) − 1×(-882.2) ≈ 110 ± 40 kJ/mol

Ag2Se + MgCl2 = 2 AgCl + MgSe
Formation energies (kJ/mol): Ag2Se -41.4; MgCl2 -643.6; AgCl -127.5; MgSe -293.7.
ΔE = 2×(-127.5) + 1×(-293.7) − 1×(-41.4) − 1×(-643.6) ≈ 136 ± 17 kJ/mol

YBr3 + NdI3 = YI3 + NdBr3
Formation energies (kJ/mol): YBr3 -834; NdI3 -594; YI3 -631; NdBr3 -842.
ΔE = 1×(-631) + 1×(-842) − 1×(-834) − 1×(-594) = -45 ± 6 kJ/mol

2 BaO + ZrF4 = 2 BaF2 + ZrO2
Formation energies (kJ/mol): BaO -553; ZrF4 -1919; BaF2 -1214; ZrO2 -1100.
ΔE = 2×(-1214) + 1×(-1100) − 2×(-553) − 1×(-1919) = -503 ± 14 kJ/mol

---

3 BaCl2 + 2 NdBr3 -> 3 BaBr2 + 2 NdCl3   -39 ± 12 kJ/mol
2 Lu2Se3 + 3 ZrCl4 -> 4 LuCl3 + 3 ZrSe2   -123 ± 70 kJ/mol
Ga2O3 + Y2S3 -> Ga2S3 + Y2O3   -68 ± 20 kJ/mol
4 GaN + 3 HfBr4 -> 4 GaBr3 + Hf3N4   -31 ± 80 kJ/mol
BeF2 + MgS -> BeS + MgF2   -13 ± 11 kJ/mol
2 KI + SrTe -> K2Te + SrI2   137 ± 17 kJ/mol
3 CdBr2 + 2 AlF3 -> 3 CdF2 + 2 AlBr3   835 ± 12 kJ/mol
3 Ag2Se + 2 AlI3 -> 6 AgI + Al2Se3   -152 ± 50 kJ/mol
AlBr3 + ScN -> AlN + ScBr3   -116 ± 20 kJ/mol
K2Se + Ag2S -> K2S + Ag2Se   -4 ± 17 kJ/mol

---

Lowest-energy products of mixtures of solids, 0 K

BaCl2 + Cd: no products of lower energy found

2 ZrO2 + La2O3 -> La2Zr2O7
Formation energies (eV): ZrO2 -11.40; La2O3 -18.57; La2Zr2O7 -42.38.
ΔE = 1×(-42.38) − 2×(-11.40) − 1×(-18.57) = -1.01 ± 0.18 eV

Y2Te3 + TiTe2: no products of lower energy found

AlF3 + RbF -> RbAlF4
Formation energies (eV): AlF3 -15.70; RbF -5.78; RbAlF4 -22.18.
ΔE = 1×(-22.18) − 1×(-15.70) − 1×(-5.78) = -0.70 ± 0.04 eV

4 PrI3 + Zr -> 2 Pr2I5 + ZrI2
Formation energies (eV): PrI3 -6.168; Zr 0.000; Pr2I5 -11.202; ZrI2 -3.118.
ΔE = 2×(-11.202) + 1×(-3.118) − 4×(-6.168) − 1×(0.000) ≈ -0.85 ± 0.3 eV

SnSe2 + CeSe2: no products of lower energy found

TlI + SiI4: no products of lower energy found

PdO + V2O5: no products of lower energy found

2 ReF7 + 4 KF -> F2 + 2 K2ReF8
Formation energies (eV): ReF7 -15.41; KF -5.89; F2 0.00; K2ReF8 -28.16.
ΔE = 1×(0.00) + 2×(-28.16) − 2×(-15.41) − 4×(-5.89) = -1.94 ± 0.5 eV

3 PtCl2 + 5 SnCl2 -> 4 SnCl4 + Pt3Sn
Formation energies (eV): PtCl2 -1.373; SnCl2 -3.461; SnCl4 -5.674; Pt3Sn -1.604.
ΔE = 4×(-5.674) + 1×(-1.604) − 3×(-1.373) − 5×(-3.461) ≈ -2.88 ± 0.17 eV

---

Crystal structure (±0.03 eV per atom)

### Ba5P3ClO12
Space group P6_3/m (No. 176), 42 atoms in the conventional cell
Cell: a = 10.222 Å, c = 7.606 Å
Ba ×4 at 0.3333 0.6667 0.4993; neighbours 9 O at 2.71–2.97 Å
Ba ×6 at 0.7402 0.9848 0.2500; neighbours 7 O at 2.59–3.63 Å, 2 Cl at 3.21 Å
P ×6 at 0.9640 0.3707 0.2500; neighbours 4 O at 1.54 Å
Cl ×2 at 0.0000 0.0000 0.5000; neighbours 6 Ba at 3.21 Å
O ×12 at 0.7310 0.6437 0.0856; neighbours 1 P at 1.54 Å, 3 Ba at 2.70–2.97 Å
O ×6 at 0.6601 0.1367 0.7500; neighbours 1 P at 1.54 Å, 4 Ba at 2.74–3.63 Å
O ×6 at 0.5811 0.1173 0.2500; neighbours 1 P at 1.55 Å, 3 Ba at 2.59–2.71 Å
Volume 344.1 Å³ per formula unit, formation energy -68.83 eV per formula unit

---

Reaction energies between solids at 0 K

3 BaCl2 + Gd2S3 -> 3 BaS + 2 GdCl3   71 ± 7 kcal/mol
4 LaCl3 + 3 HfSe2 -> 2 La2Se3 + 3 HfCl4   97 ± 17 kcal/mol
2 LaN + Lu2Te3 -> La2Te3 + 2 LuN   -84 ± 7 kcal/mol